Relaxed crystal structures (calculated, machine-learned potential, ±0.03 eV/atom)

Mg2Ti5P6O24
Space group P-1 (No. 2), 37 atoms in the conventional cell
Cell: a = 6.432 Å, b = 7.911 Å, c = 9.340 Å, α = 104.63 °, β = 108.72 °, γ = 101.15 °
Mg ×2 at 0.2943 0.3122 0.7929
Ti ×2 at 0.0483 0.2215 0.0229
Ti ×2 at 0.5974 0.0374 0.3881
Ti ×1 at 0.0000 0.5000 0.5000
P ×2 at 0.2227 0.6411 0.2697
P ×2 at 0.0678 0.0842 0.3272
P ×2 at 0.6051 0.2762 0.1351
O ×2 at 0.3854 0.2932 0.0137
O ×2 at 0.2013 0.4414 0.2039
O ×2 at 0.5352 0.1382 0.2101
O ×2 at 0.7353 0.4666 0.2724
O ×2 at 0.0451 0.0393 0.1503
O ×2 at 0.7536 0.2298 0.0439
O ×2 at 0.2901 0.0466 0.4162
O ×2 at 0.5529 0.2461 0.7283
O ×2 at 0.0779 0.2807 0.4036
O ×2 at 0.1363 0.0460 0.6676
O ×2 at 0.0142 0.6859 0.1661
O ×2 at 0.2242 0.6857 0.4416
Volume 415.5 Å³ per formula unit, formation energy −2.869 eV/atom

MgTi2P2O10
Space group P1 (No. 1), 30 atoms in the conventional cell
Cell: a = 6.681 Å, b = 6.685 Å, c = 8.836 Å, α = 102.17 °, β = 102.16 °, γ = 115.82 °
Mg ×1 at 0.5456 0.0411 0.5570
Mg ×1 at 0.2917 0.2986 0.0576
Ti ×1 at 0.8901 0.6088 0.2639
Ti ×1 at 0.3377 0.6057 0.7342
Ti ×1 at 0.8563 0.0879 0.2341
Ti ×1 at 0.8584 0.6393 0.7637
P ×1 at 0.0313 0.0333 0.5766
P ×1 at 0.7007 0.2030 0.9158
P ×1 at 0.4536 0.4522 0.4158
P ×1 at 0.2834 0.7807 0.0766
O ×1 at 0.5818 0.5489 0.2997
O ×1 at 0.6618 0.6669 0.8428
O ×1 at 0.3054 0.5839 0.9661
O ×1 at 0.7960 0.3298 0.7986
O ×1 at 0.2160 0.2445 0.2917
O ×1 at 0.4264 0.6447 0.5250
O ×1 at 0.0704 0.5743 0.6581
O ×1 at 0.8263 0.8214 0.1583
O ×1 at 0.9167 0.4118 0.3428
O ×1 at 0.1594 0.6768 0.1897
O ×1 at 0.2464 0.2747 0.6817
O ×1 at 0.4926 0.9650 0.7928
O ×1 at 0.9266 0.9077 0.6887
O ×1 at 0.1469 0.8663 0.9694
O ×1 at 0.1187 0.8981 0.4697
O ×1 at 0.8943 0.1767 0.0249
O ×1 at 0.8349 0.0555 0.4659
O ×1 at 0.6204 0.3374 0.0292
O ×1 at 0.5250 0.9960 0.1809
O ×1 at 0.5868 0.3707 0.5289
Volume 163.1 Å³ per formula unit, formation energy −2.878 eV/atom

MgTi3P3O13
Space group P-1 (No. 2), 40 atoms in the conventional cell
Cell: a = 6.401 Å, b = 7.551 Å, c = 9.991 Å, α = 99.70 °, β = 91.87 °, γ = 91.39 °
Mg ×2 at 0.1977 0.3850 0.8247
Ti ×2 at 0.7318 0.6500 0.7899
Ti ×2 at 0.7846 0.2008 0.5720
Ti ×1 at 0.5000 0.0000 0.0000
Ti ×1 at 0.0000 0.0000 0.0000
P ×2 at 0.7368 0.7759 0.4944
P ×2 at 0.7683 0.2700 0.2406
P ×2 at 0.2554 0.6751 0.1096
O ×2 at 0.2591 0.6307 0.2548
O ×2 at 0.4740 0.2026 0.5707
O ×2 at 0.7870 0.2258 0.3805
O ×2 at 0.4502 0.7885 0.0932
O ×2 at 0.2633 0.3612 0.4104
O ×2 at 0.2487 0.1215 0.0976
O ×2 at 0.9507 0.2274 0.9042
O ×2 at 0.8174 0.9582 0.5787
O ×2 at 0.9540 0.3825 0.2041
O ×2 at 0.4135 0.6077 0.7812
O ×2 at 0.2563 0.4869 0.0247
O ×2 at 0.1075 0.2752 0.6217
O ×2 at 0.2471 0.9067 0.8656
Volume 237.8 Å³ per formula unit, formation energy −2.862 eV/atom